# Crystal structure (calculated, from a machine-learned potential, ±5 kJ/mol per atom)

### PbH18C6N2S4O9
Space group P-1 (No. 2), 80 atoms in the conventional cell
Cell: a = 9.049 Å, b = 9.977 Å, c = 10.581 Å, α = 88.51 °, β = 74.14 °, γ = 63.79 °
H ×2 at 0.4339 0.4545 0.2016; neighbours 1 C at 1.09 Å
H ×2 at 0.0719 0.1992 0.8549; neighbours 1 C at 1.09 Å
H ×2 at 0.9673 0.0194 0.2797; neighbours 1 O at 0.97 Å
H ×2 at 0.1954 0.7718 0.9738; neighbours 1 C at 1.09 Å
H ×2 at 0.6205 0.9931 0.8515; neighbours 1 C at 1.09 Å
H ×2 at 0.8795 0.5613 0.1651; neighbours 1 C at 1.08 Å
H ×2 at 0.3326 0.7836 0.6506; neighbours 1 C at 1.09 Å
H ×2 at 0.7639 0.2774 0.8716; neighbours 1 C at 1.09 Å
H ×2 at 0.6290 0.6296 0.9097; neighbours 1 C at 1.09 Å
H ×2 at 0.3878 0.0903 0.9029; neighbours 1 C at 1.09 Å
H ×2 at 0.4651 0.3242 0.4707; neighbours 1 C at 1.09 Å
H ×2 at 0.9064 0.9755 0.0909; neighbours 1 C at 1.09 Å
H ×2 at 0.7663 0.4879 0.2886; neighbours 1 C at 1.09 Å
H ×2 at 0.2140 0.8986 0.0746; neighbours 1 C at 1.09 Å
H ×2 at 0.5307 0.7378 0.7910; neighbours 1 C at 1.09 Å
H ×2 at 0.4919 0.8058 0.1419; neighbours 1 C at 1.09 Å
H ×2 at 0.7948 0.4465 0.1170; neighbours 1 C at 1.09 Å
H ×2 at 0.6142 0.4011 0.4163; neighbours 1 C at 1.09 Å
Pb ×2 at 0.8676 0.7995 0.4692; neighbours 6 O at 2.51–2.85 Å, 2 N at 2.58–2.74 Å
C ×2 at 0.6002 0.2991 0.4360; neighbours 3 H at 1.09 Å, 1 S at 1.75 Å
C ×2 at 0.4940 0.9116 0.1601; neighbours 3 H at 1.09 Å, 1 S at 1.75 Å
C ×2 at 0.6124 0.6264 0.8120; neighbours 3 H at 1.09 Å, 1 S at 1.76 Å
C ×2 at 0.0240 0.1163 0.8573; neighbours 2 H at 1.09 Å, 1 O at 1.44 Å, 1 C at 1.51 Å
C ×2 at 0.1680 0.8142 0.0759; neighbours 3 H at 1.09 Å, 1 C at 1.51 Å
C ×2 at 0.1491 0.5327 0.8115; neighbours 3 H at 1.08 Å, 1 S at 1.76 Å
S ×2 at 0.4932 0.9297 0.3247; neighbours 2 O at 1.45 Å, 1 N at 1.60 Å, 1 C at 1.75 Å
S ×2 at 0.1834 0.4370 0.3045; neighbours 2 O at 1.45 Å, 1 N at 1.59 Å, 1 C at 1.76 Å
S ×2 at 0.9552 0.6962 0.8256; neighbours 2 O at 1.44 Å, 1 N at 1.61 Å, 1 C at 1.76 Å
S ×2 at 0.3032 0.7774 0.4397; neighbours 2 O at 1.44 Å, 1 N at 1.60 Å, 1 C at 1.75 Å
N ×2 at 0.3194 0.9302 0.4148; neighbours 2 S at 1.60 Å, 1 Pb at 2.58 Å
N ×2 at 0.1127 0.3184 0.2961; neighbours 2 S at 1.59–1.61 Å, 1 Pb at 2.74 Å
O ×2 at 0.9242 0.4159 0.7278; neighbours 1 S at 1.45 Å, 1 Pb at 2.65 Å
O ×2 at 0.0665 0.0601 0.7220; neighbours 1 H at 0.97 Å, 1 C at 1.44 Å, 1 Pb at 2.52 Å
O ×2 at 0.9947 0.8217 0.8064; neighbours 1 S at 1.44 Å
O ×2 at 0.6090 0.3300 0.6764; neighbours 1 S at 1.44 Å
O ×2 at 0.8362 0.7031 0.9510; neighbours 1 S at 1.44 Å
O ×2 at 0.7952 0.5651 0.5645; neighbours 1 S at 1.45 Å, 1 Pb at 2.79 Å
O ×2 at 0.5274 0.9213 0.6454; neighbours 1 S at 1.45 Å, 1 Pb at 2.85 Å
O ×2 at 0.6475 0.8049 0.3396; neighbours 1 S at 1.45 Å, 1 Pb at 2.69 Å
O ×2 at 0.1206 0.8247 0.4973; neighbours 1 S at 1.45 Å, 1 Pb at 2.51 Å
Volume 409.7 Å³ per formula unit, formation energy -2090 kJ/mol

* * *

# Crystal structure (±0.03 eV per atom)

### Rb2Ag2TiS4
Space group P4_2/mcm (No. 132), 18 atoms in the conventional cell
Cell: a = 5.921 Å, c = 13.044 Å
Rb ×4 at 0.2684 0.2684 0.0000; neighbours 8 S at 3.43–3.58 Å
Ti ×2 at 0.0000 0.0000 0.2500; neighbours 4 S at 2.29 Å
Ag ×4 at 0.0000 0.5000 0.2500; neighbours 4 S at 2.54 Å
S ×8 at 0.2163 0.2163 0.3577; neighbours 1 Ti at 2.29 Å, 2 Ag at 2.54 Å, 4 Rb at 3.43–3.58 Å
Volume 228.6 Å³ per formula unit, formation energy -10.02 eV per formula unit